Crystal structures (computed, from a machine-learned potential, ±0.03 eV/atom)

### Sr2FeP3O12
Space group C2/c (No. 15), 72 atoms in the conventional cell
Cell: a = 11.127 Å, b = 11.258 Å, c = 8.808 Å, β = 125.30 °
Sr ×8; neighbours 9 O at 2.43–3.14 Å
Fe ×4; neighbours 6 O at 1.94–2.11 Å
P ×4; neighbours 4 O at 1.53–1.56 Å
P ×8; neighbours 4 O at 1.53–1.54 Å
O ×8; neighbours 1 P at 1.53 Å, 1 Fe at 2.11 Å, 2 Sr at 2.67–3.14 Å
O ×8; neighbours 1 P at 1.54 Å, 1 Fe at 1.94 Å, 1 Sr at 2.50 Å
O ×8; neighbours 1 P at 1.54 Å, 1 Fe at 1.96 Å, 1 Sr at 2.49 Å
O ×8; neighbours 1 P at 1.56 Å, 1 Sr at 2.69 Å
O ×8; neighbours 1 P at 1.53 Å, 3 Sr at 2.53–2.80 Å
O ×8; neighbours 1 P at 1.53 Å, 1 Sr at 2.43 Å
Volume 225.1 Å³ per formula unit, formation energy -2.479 eV/atom

### SrFeP2O8
Space group P-1 (No. 2), 24 atoms in the conventional cell
Cell: a = 5.287 Å, b = 7.007 Å, c = 9.110 Å, α = 109.28 °, β = 99.82 °, γ = 97.62 °
Sr ×2; neighbours 10 O at 2.54–3.33 Å
Fe ×2; neighbours 6 O at 1.88–2.17 Å
P ×2; neighbours 4 O at 1.50–1.56 Å
P ×2; neighbours 4 O at 1.52–1.58 Å
O ×2; neighbours 1 P at 1.53 Å, 2 Sr at 2.56–2.74 Å
O ×2; neighbours 1 P at 1.56 Å, 2 Sr at 2.58–3.33 Å
O ×2; neighbours 1 P at 1.52 Å, 1 Fe at 2.01 Å, 1 Sr at 2.74 Å
O ×2; neighbours 1 P at 1.55 Å, 1 Fe at 2.04 Å, 1 Sr at 2.54 Å
O ×2; neighbours 1 P at 1.53 Å, 1 Fe at 1.98 Å
O ×2; neighbours 1 P at 1.52 Å, 3 Sr at 2.54–3.23 Å
O ×2; neighbours 1 P at 1.50 Å, 1 Fe at 1.88 Å
O ×2; neighbours 1 P at 1.58 Å, 2 Fe at 2.09–2.17 Å, 1 Sr at 2.85 Å
Volume 153.7 Å³ per formula unit, formation energy -2.380 eV/atom

### SrFe2P4O14
Space group P-1 (No. 2), 21 atoms in the conventional cell
Cell: a = 4.779 Å, b = 7.108 Å, c = 7.784 Å, α = 89.93 °, β = 87.79 °, γ = 72.77 °
Sr ×1; neighbours 8 O at 2.48–3.11 Å
Fe ×1; neighbours 6 O at 1.95–2.07 Å
Fe ×1; neighbours 6 O at 1.94–2.08 Å
P ×2; neighbours 4 O at 1.49–1.60 Å
P ×2; neighbours 4 O at 1.50–1.58 Å
O ×2; neighbours 1 P at 1.54 Å, 1 Fe at 2.07 Å, 1 Sr at 2.71 Å
O ×2; neighbours 1 P at 1.53 Å, 1 Fe at 2.08 Å, 1 Sr at 2.58 Å
O ×2; neighbours 1 P at 1.50 Å, 1 Fe at 1.96 Å, 1 Sr at 3.11 Å
O ×2; neighbours 1 P at 1.50 Å, 1 Fe at 1.95 Å
O ×2; neighbours 1 P at 1.53 Å, 1 Fe at 1.97 Å, 1 Sr at 2.48 Å
O ×2; neighbours 1 P at 1.49 Å, 1 Fe at 1.94 Å
O ×2; neighbours 2 P at 1.58–1.60 Å
Volume 252.4 Å³ per formula unit, formation energy -2.519 eV/atom

### Sr9FeP7O28
Space group Cc (No. 9), 180 atoms in the conventional cell
Cell: a = 14.427 Å, b = 10.590 Å, c = 17.867 Å, β = 112.67 °
Sr ×4; neighbours 8 O at 2.42–2.62 Å
Sr ×4; neighbours 8 O at 2.53–2.66 Å
Sr ×4; neighbours 9 O at 2.51–2.81 Å
Sr ×4; neighbours 9 O at 2.54–2.80 Å
Sr ×4; neighbours 9 O at 2.53–3.05 Å
Sr ×4; neighbours 9 O at 2.52–3.01 Å
Sr ×4; neighbours 9 O at 2.53–3.06 Å
Sr ×4; neighbours 9 O at 2.53–2.98 Å
Sr ×4; neighbours 9 O at 2.49–3.09 Å
Fe ×4; neighbours 6 O at 2.02–2.05 Å
P ×4; neighbours 4 O at 1.52–1.57 Å
P ×4; neighbours 4 O at 1.53–1.57 Å
P ×4; neighbours 4 O at 1.52–1.58 Å
P ×4; neighbours 4 O at 1.52–1.57 Å
P ×4; neighbours 4 O at 1.52–1.58 Å
P ×4; neighbours 4 O at 1.52–1.57 Å
P ×4; neighbours 4 O at 1.53 Å
O ×4; neighbours 1 P at 1.53 Å, 3 Sr at 2.60–2.66 Å
O ×4; neighbours 1 P at 1.53 Å, 3 Sr at 2.58–2.62 Å
O ×4; neighbours 1 P at 1.54 Å, 3 Sr at 2.58–2.66 Å
O ×4; neighbours 1 P at 1.53 Å, 2 Sr at 2.42–2.69 Å
O ×4; neighbours 1 P at 1.58 Å, 1 Fe at 2.02 Å, 2 Sr at 2.63–2.76 Å
O ×4; neighbours 1 P at 1.57 Å, 1 Fe at 2.05 Å, 2 Sr at 2.62–2.69 Å
O ×4; neighbours 1 P at 1.53 Å, 3 Sr at 2.55–2.61 Å
O ×4; neighbours 1 P at 1.53 Å, 3 Sr at 2.56–2.60 Å
O ×4; neighbours 1 P at 1.52 Å, 3 Sr at 2.55–2.58 Å
O ×4; neighbours 1 P at 1.53 Å, 3 Sr at 2.53–2.61 Å
O ×4; neighbours 1 P at 1.53 Å, 3 Sr at 2.52–2.59 Å
O ×4; neighbours 1 P at 1.52 Å, 3 Sr at 2.54–2.58 Å
O ×4; neighbours 1 P at 1.54 Å, 4 Sr at 2.53–3.05 Å
O ×4; neighbours 1 P at 1.54 Å, 4 Sr at 2.54–3.01 Å
O ×4; neighbours 1 P at 1.58 Å, 1 Fe at 2.03 Å, 2 Sr at 2.62–2.64 Å
O ×4; neighbours 1 P at 1.57 Å, 1 Fe at 2.03 Å, 2 Sr at 2.62–2.66 Å
O ×4; neighbours 1 P at 1.53 Å, 3 Sr at 2.57 Å
O ×4; neighbours 1 P at 1.53 Å, 3 Sr at 2.49–2.56 Å
O ×4; neighbours 1 P at 1.52 Å, 3 Sr at 2.54–2.98 Å
O ×4; neighbours 1 P at 1.52 Å, 3 Sr at 2.51–3.06 Å
O ×4; neighbours 1 P at 1.53 Å, 3 Sr at 2.57–2.66 Å
O ×4; neighbours 1 P at 1.52 Å, 3 Sr at 2.53–3.09 Å
O ×4; neighbours 1 P at 1.53 Å, 3 Sr at 2.58–2.62 Å
O ×4; neighbours 1 P at 1.53 Å, 3 Sr at 2.56–2.60 Å
O ×4; neighbours 1 P at 1.52 Å, 3 Sr at 2.53–2.97 Å
O ×4; neighbours 1 P at 1.52 Å, 3 Sr at 2.55–3.02 Å
O ×4; neighbours 1 P at 1.57 Å, 1 Fe at 2.02 Å, 2 Sr at 2.66–2.77 Å
O ×4; neighbours 1 P at 1.57 Å, 1 Fe at 2.05 Å, 2 Sr at 2.62–2.70 Å
Volume 629.7 Å³ per formula unit, formation energy -3.164 eV/atom

Crystal structure (±3 kJ/mol per atom)

### SrZnFeP2O8
Space group P-1 (No. 2), 26 atoms in the conventional cell
Cell: a = 5.441 Å, b = 6.781 Å, c = 9.314 Å, α = 110.24 °, β = 101.96 °, γ = 98.03 °
Sr ×2 at 0.2454 0.7979 0.0505; neighbours 9 O at 2.52–3.34 Å
Zn ×2 at 0.9928 0.3862 0.6412; neighbours 4 O at 1.94–2.04 Å
Fe ×2 at 0.6292 0.8423 0.5561; neighbours 6 O at 2.01–2.25 Å
P ×2 at 0.3941 0.4190 0.2280; neighbours 4 O at 1.52–1.57 Å
P ×2 at 0.8413 0.0217 0.2991; neighbours 4 O at 1.50–1.56 Å
O ×2 at 0.8034 0.5552 0.9018; neighbours 1 P at 1.52 Å, 2 Sr at 2.52–2.57 Å
O ×2 at 0.6689 0.4708 0.2115; neighbours 1 P at 1.54 Å, 1 Zn at 1.94 Å, 1 Sr at 2.67 Å
O ×2 at 0.6671 0.8059 0.7698; neighbours 1 P at 1.52 Å, 1 Fe at 2.06 Å, 1 Sr at 2.54 Å
O ×2 at 0.9518 0.1151 0.6908; neighbours 1 P at 1.56 Å, 1 Zn at 2.04 Å, 1 Fe at 2.16 Å, 1 Sr at 2.75 Å
O ×2 at 0.0090 0.7439 0.5850; neighbours 1 P at 1.56 Å, 1 Zn at 1.98 Å, 1 Fe at 2.25 Å
O ×2 at 0.2598 0.0019 0.8703; neighbours 1 P at 1.50 Å, 3 Sr at 2.52–3.34 Å
O ×2 at 0.3688 0.5830 0.3883; neighbours 1 P at 1.57 Å, 1 Zn at 1.98 Å, 1 Fe at 2.01 Å
O ×2 at 0.6195 0.9482 0.3628; neighbours 1 P at 1.55 Å, 2 Fe at 2.15 Å, 1 Sr at 2.93 Å
Volume 153.5 Å³ per formula unit, formation energy -3256 kJ/mol